## Relaxed crystal structures (computed, machine-learned potential, ±0.05 eV per atom)

BaSrCuCO4
Space group P1 (No. 1), 16 atoms in the conventional cell
Cell: a = 6.310 Å, b = 6.375 Å, c = 6.788 Å, α = 77.58 °, β = 73.92 °, γ = 78.61 °
Ba ×1 at 0.0770 0.6340 0.2064
Ba ×1 at 0.8927 0.1835 0.9559
Sr ×1 at 0.3685 0.1477 0.4854
Sr ×1 at 0.5943 0.6258 0.6316
Cu ×1 at 0.8735 0.1412 0.4583
Cu ×1 at 0.4789 0.9315 0.9896
C ×1 at 0.5868 0.4838 0.2559
C ×1 at 0.5921 0.6395 0.1071
O ×1 at 0.9515 0.3595 0.5698
O ×1 at 0.6674 0.0428 0.7233
O ×1 at 0.1369 0.1882 0.2222
O ×1 at 0.2677 0.9664 0.2447
O ×1 at 0.2439 0.8821 0.8126
O ×1 at 0.7601 0.9433 0.3511
O ×1 at 0.1987 0.6599 0.8017
O ×1 at 0.5008 0.2217 0.8113
Volume 126.7 Å³ per formula unit, formation energy -10.41 eV per formula unit

La3Si3Cl2
Space group C2/m (No. 12), 32 atoms in the conventional cell
Cell: a = 17.996 Å, b = 4.210 Å, c = 10.590 Å, β = 97.68 °
La ×4 at 0.3189 0.0000 0.8523
La ×4 at 0.1164 0.5000 0.4897
La ×4 at 0.0354 0.5000 0.8303
Si ×4 at 0.0648 0.0000 0.0488
Si ×4 at 0.4110 0.5000 0.7238
Si ×4 at 0.0194 0.0000 0.6117
Cl ×4 at 0.2732 0.5000 0.3915
Cl ×4 at 0.2027 0.5000 0.8739
Volume 198.8 Å³ per formula unit, formation energy -11.73 eV per formula unit

Ni3B7ClO13
Space group Pca2_1 (No. 29), 96 atoms in the conventional cell
Cell: a = 8.476 Å, b = 8.461 Å, c = 11.985 Å
Ni ×4 at 0.2564 0.2504 0.2869
Ni ×4 at 0.4823 0.4678 0.0092
Ni ×4 at 0.0175 0.0325 0.5073
B ×4 at 0.7444 0.2460 0.5131
B ×4 at 0.7465 0.4028 0.3409
B ×4 at 0.9541 0.2500 0.1599
B ×4 at 0.7518 0.0966 0.8400
B ×4 at 0.4061 0.7508 0.6878
B ×4 at 0.4998 0.4985 0.7608
B ×4 at 0.4975 0.0033 0.7604
Cl ×4 at 0.7932 0.7492 0.9903
O ×4 at 0.2669 0.7497 0.7706
O ×4 at 0.9135 0.0606 0.3561
O ×4 at 0.4663 0.1631 0.2413
O ×4 at 0.0408 0.3301 0.2380
O ×4 at 0.4503 0.5904 0.6645
O ×4 at 0.6674 0.5217 0.7798
O ×4 at 0.6752 0.3629 0.9440
O ×4 at 0.8808 0.3316 0.0759
O ×4 at 0.0388 0.9115 0.6557
O ×4 at 0.3297 0.0279 0.7797
O ×4 at 0.8591 0.1707 0.5861
O ×4 at 0.4138 0.5446 0.8604
O ×4 at 0.6701 0.1249 0.4452
Volume 214.9 Å³ per formula unit, formation energy -56.54 eV per formula unit

Ca2NiYO5
Space group Ima2 (No. 46), 36 atoms in the conventional cell
Cell: a = 16.773 Å, b = 5.246 Å, c = 5.079 Å
Ca ×8 at 0.9043 0.0135 0.0150
Y ×4 at 0.7500 0.5241 0.0326
Ni ×4 at 0.0000 0.0000 0.5127
O ×4 at 0.7500 0.5463 0.5015
O ×8 at 0.8749 0.0367 0.5106
O ×8 at 0.5102 0.7494 0.2634
Volume 111.7 Å³ per formula unit, formation energy -24.65 eV per formula unit

Mo3S3Br
Space group R-3 (No. 148), 42 atoms in the conventional cell
Cell: a = 9.541 Å, c = 10.235 Å
Mo ×18 at 0.9840 0.8282 0.6088
S ×18 at 0.2748 0.9659 0.5913
Br ×6 at 0.0000 0.0000 0.8149
Volume 134.5 Å³ per formula unit, formation energy -5.35 eV per formula unit

SnCCl3
Space group Amm2 (No. 38), 10 atoms in the conventional cell
Cell: a = 3.718 Å, b = 9.586 Å, c = 6.879 Å
Sn ×2 at 0.5000 0.5000 0.4799
C ×2 at 0.0000 0.0000 0.1279
Cl ×2 at 0.0000 0.5000 0.8736
Cl ×4 at 0.5000 0.6832 0.2589
Volume 122.6 Å³ per formula unit, formation energy -0.80 eV per formula unit

Ca4Al2H22CO20
Space group P1 (No. 1), 49 atoms in the conventional cell
Cell: a = 5.745 Å, b = 8.387 Å, c = 9.739 Å, α = 65.64 °, β = 82.38 °, γ = 81.05 °
Ca ×1 at 0.5222 0.1175 0.8045
Ca ×1 at 0.4812 0.8842 0.1950
Ca ×1 at 0.0160 0.6181 0.3107
Ca ×1 at 0.9780 0.3780 0.6980
Al ×1 at 0.0032 0.9969 0.0011
Al ×1 at 0.4949 0.5025 0.5048
H ×1 at 0.1825 0.2574 0.9941
H ×1 at 0.8295 0.7322 0.0132
H ×1 at 0.3223 0.7763 0.9678
H ×1 at 0.6901 0.2146 0.0427
H ×1 at 0.3389 0.2402 0.5052
H ×1 at 0.6584 0.7683 0.4968
H ×1 at 0.8134 0.2919 0.4568
H ×1 at 0.1694 0.7202 0.5390
H ×1 at 0.9819 0.0018 0.2552
H ×1 at 0.0273 0.0114 0.7356
H ×1 at 0.5184 0.5112 0.2400
H ×1 at 0.4684 0.4823 0.7733
H ×1 at 0.6971 0.7894 0.7349
H ×1 at 0.4467 0.8653 0.6795
H ×1 at 0.2918 0.2112 0.2706
H ×1 at 0.5575 0.1413 0.3137
H ×1 at 0.0611 0.6288 0.8205
H ×1 at 0.8600 0.5254 0.9283
H ×1 at 0.4867 0.5037 0.9969
H ×1 at 0.2228 0.5021 0.0378
H ×1 at 0.9763 0.9837 0.5301
H ×1 at 0.2375 0.9954 0.4776
C ×1 at 0.8809 0.3253 0.2042
O ×1 at 0.1545 0.2092 0.9249
O ×1 at 0.8518 0.7861 0.0793
O ×1 at 0.3119 0.8879 0.9764
O ×1 at 0.6952 0.1115 0.0212
O ×1 at 0.3474 0.2891 0.5774
O ×1 at 0.6425 0.7158 0.4282
O ×1 at 0.8023 0.3908 0.4848
O ×1 at 0.1861 0.6090 0.5290
O ×1 at 0.0680 0.9300 0.2051
O ×1 at 0.9340 0.0653 0.7979
O ×1 at 0.4296 0.5711 0.2991
O ×1 at 0.5637 0.4321 0.7090
O ×1 at 0.6005 0.8985 0.6786
O ×1 at 0.4012 0.1037 0.3146
O ×1 at 0.9054 0.5985 0.8206
O ×1 at 0.3375 0.5562 0.9515
O ×1 at 0.1314 0.9336 0.5658
O ×1 at 0.7439 0.4068 0.0958
O ×1 at 0.0754 0.3875 0.2002
O ×1 at 0.8255 0.1853 0.3158
Volume 421.1 Å³ per formula unit, formation energy -89.09 eV per formula unit

Si3N4
Space group P31c (No. 159), 28 atoms in the conventional cell
Cell: a = 7.328 Å, c = 6.185 Å
Si ×6 at 0.1095 0.4892 0.7521
Si ×6 at 0.2368 0.1731 0.5304
N ×6 at 0.6205 0.6593 0.0204
N ×6 at 0.3546 0.3037 0.2591
N ×2 at 0.0000 0.0000 0.3838
N ×2 at 0.0000 0.0000 0.1801
Volume 71.9 Å³ per formula unit, formation energy -3.22 eV per formula unit